Relaxed crystal structures (computed, ±1.2 kcal/mol per atom)

Rb2KCO3F
Space group C2 (No. 5), 32 atoms in the conventional cell
Cell: a = 12.029 Å, b = 7.589 Å, c = 6.963 Å, β = 118.86 °
K ×4 at 0.7904 0.0394 0.5793; neighbours 2 F at 2.56 Å, 5 O at 2.77–3.17 Å
Rb ×2 at 0.5000 0.1812 0.0000; neighbours 2 F at 2.70 Å, 5 O at 2.90–3.05 Å
Rb ×4 at 0.7838 0.9671 0.0694; neighbours 2 F at 2.71 Å, 5 O at 2.88–3.07 Å
Rb ×2 at 0.5000 0.8180 0.5000; neighbours 2 F at 2.71 Å, 5 O at 2.87–3.01 Å
C ×2 at 0.5000 0.7445 0.0000; neighbours 3 O at 1.29 Å
C ×2 at 0.5000 0.2513 0.5000; neighbours 3 O at 1.29 Å
O ×4 at 0.5872 0.8293 0.1651; neighbours 1 C at 1.29 Å, 2 K at 2.77–3.17 Å, 3 Rb at 2.90–2.98 Å
O ×2 at 0.5000 0.5739 0.0000; neighbours 1 C at 1.29 Å, 2 K at 2.81 Å, 3 Rb at 2.98 Å
O ×4 at 0.5908 0.1661 0.6597; neighbours 1 C at 1.29 Å, 4 Rb at 2.87–3.07 Å, 1 K at 2.88 Å
O ×2 at 0.5000 0.4218 0.5000; neighbours 1 C at 1.29 Å, 3 Rb at 2.89–3.01 Å, 2 K at 2.97 Å
F ×4 at 0.2475 0.7526 0.2656; neighbours 2 K at 2.56 Å, 4 Rb at 2.70–2.72 Å
Volume 139.2 Å³ per formula unit, formation energy -406 kcal/mol

Co4Cu10MnSn5S20
Space group I-4 (No. 82), 80 atoms in the conventional cell
Cell: a = 5.390 Å, c = 54.055 Å
Mn ×2 at 0.5000 0.5000 0.0000; neighbours 4 S at 2.41 Å
Co ×4 at 0.0000 0.0000 0.1009; neighbours 4 S at 2.30 Å
Co ×4 at 0.5000 0.5000 0.2004; neighbours 4 S at 2.30 Å
Cu ×2 at 0.0000 0.0000 0.0000; neighbours 4 S at 2.31 Å
Cu ×4 at 0.5000 0.5000 0.1013; neighbours 4 S at 2.30 Å
Cu ×4 at 0.0000 0.0000 0.2003; neighbours 4 S at 2.31 Å
Cu ×4 at 0.0000 0.5000 0.4484; neighbours 4 S at 2.31 Å
Cu ×4 at 0.5000 0.0000 0.1507; neighbours 4 S at 2.31 Å
Cu ×2 at 0.0000 0.5000 0.2500; neighbours 4 S at 2.31 Å
Sn ×4 at 0.5000 0.0000 0.4486; neighbours 4 S at 2.40 Å
Sn ×4 at 0.0000 0.5000 0.1507; neighbours 4 S at 2.41 Å
Sn ×2 at 0.5000 0.0000 0.2500; neighbours 4 S at 2.41 Å
S ×8 at 0.7653 0.7503 0.0258; neighbours 2 Cu at 2.31 Å, 1 Sn at 2.40 Å, 1 Mn at 2.41 Å
S ×8 at 0.2567 0.2410 0.1250; neighbours 1 Co at 2.30 Å, 2 Cu at 2.30 Å, 1 Sn at 2.41 Å
S ×8 at 0.7576 0.7417 0.2243; neighbours 1 Co at 2.30 Å, 2 Cu at 2.31 Å, 1 Sn at 2.41 Å
S ×8 at 0.2573 0.2413 0.3235; neighbours 1 Co at 2.30 Å, 2 Cu at 2.31 Å, 1 Sn at 2.41 Å
S ×8 at 0.7584 0.7433 0.4228; neighbours 1 Co at 2.30 Å, 2 Cu at 2.30 Å, 1 Sn at 2.41 Å
Volume 785.1 Å³ per formula unit, formation energy -485 kcal/mol

Rb2AgRhF6
Space group Fm-3m (No. 225), 40 atoms in the conventional cell
Cell: a = 8.652 Å
Rb ×8 at 0.2500 0.7500 0.7500; neighbours 12 F at 3.07 Å
Ag ×4 at 0.0000 0.5000 0.0000; neighbours 6 F at 2.36 Å
Rh ×4 at 0.0000 0.0000 0.0000; neighbours 6 F at 1.97 Å
F ×24 at 0.0000 0.5000 0.7272; neighbours 1 Rh at 1.97 Å, 1 Ag at 2.36 Å, 4 Rb at 3.07 Å
Volume 161.9 Å³ per formula unit, formation energy -506 kcal/mol
Same arrangement of atoms: Sr2ZrTiO6, Rb2NaAuCl6, Cs2TlAlCl6, Ba2CePaO6

Na4VP2O9
Space group Pbca (No. 61), 128 atoms in the conventional cell
Cell: a = 6.988 Å, b = 15.926 Å, c = 14.446 Å
Na ×8 at 0.0026 0.1190 0.1379; neighbours 6 O at 2.29–2.49 Å
Na ×8 at 0.2684 0.4952 0.4944; neighbours 4 O at 2.29–2.41 Å
Na ×8 at 0.2548 0.9756 0.2447; neighbours 6 O at 2.25–2.86 Å
Na ×8 at 0.3171 0.7228 0.5243; neighbours 7 O at 2.33–2.87 Å
V ×8 at 0.2798 0.2327 0.7594; neighbours 6 O at 1.64–2.13 Å
P ×8 at 0.9995 0.8717 0.6397; neighbours 4 O at 1.52–1.56 Å
P ×8 at 0.4976 0.1188 0.6080; neighbours 4 O at 1.52–1.55 Å
O ×8 at 0.6789 0.1406 0.6643; neighbours 1 P at 1.55 Å, 1 V at 1.97 Å, 1 Na at 2.32 Å
O ×8 at 0.8171 0.1462 0.8368; neighbours 1 P at 1.55 Å, 1 V at 1.97 Å, 2 Na at 2.32–2.53 Å
O ×8 at 0.6829 0.6818 0.3425; neighbours 1 P at 1.56 Å, 1 V at 2.02 Å, 2 Na at 2.43–2.62 Å
O ×8 at 0.6804 0.1850 0.1504; neighbours 1 P at 1.56 Å, 1 V at 1.97 Å, 2 Na at 2.49–2.59 Å
O ×8 at 0.9998 0.2621 0.2014; neighbours 2 V at 1.64–2.13 Å, 2 Na at 2.46–2.87 Å
O ×8 at 0.9918 0.5575 0.2102; neighbours 1 P at 1.52 Å, 3 Na at 2.25–2.40 Å
O ×8 at 0.5040 0.6612 0.9862; neighbours 1 P at 1.52 Å, 3 Na at 2.29–2.40 Å
O ×8 at 0.0099 0.9769 0.1005; neighbours 1 P at 1.53 Å, 5 Na at 2.33–2.86 Å
O ×8 at 0.5006 0.4030 0.5402; neighbours 1 P at 1.52 Å, 3 Na at 2.29–2.55 Å
Volume 201.0 Å³ per formula unit, formation energy -941 kcal/mol

Sm3Ru
Space group Pnma (No. 62), 16 atoms in the conventional cell
Cell: a = 7.273 Å, b = 9.399 Å, c = 6.313 Å
Sm ×8 at 0.1773 0.0645 0.3359; neighbours 3 Ru at 2.85–3.28 Å, 11 Sm at 3.49–3.90 Å
Sm ×4 at 0.0415 0.2500 0.8650; neighbours 3 Ru at 2.75–3.88 Å, 12 Sm at 3.59–3.92 Å
Ru ×4 at 0.3846 0.2500 0.0477; neighbours 9 Sm at 2.75–3.88 Å
Volume 107.9 Å³ per formula unit, formation energy -21 kcal/mol

N2S3O4
Space group P2_1/c (No. 14), 36 atoms in the conventional cell
Cell: a = 6.136 Å, b = 13.388 Å, c = 6.888 Å, β = 109.61 °
S ×4 at 0.0904 0.6442 0.1502; neighbours 4 O at 1.44–1.50 Å
S ×4 at 0.2878 0.1159 0.0588; neighbours 2 N at 1.55 Å
S ×4 at 0.4948 0.9226 0.2652; neighbours 2 N at 1.55 Å
N ×4 at 0.3661 0.0238 0.2036; neighbours 2 S at 1.55 Å
N ×4 at 0.6300 0.8787 0.1310; neighbours 2 S at 1.55 Å
O ×4 at 0.1400 0.9057 0.4738; neighbours 1 S at 1.50 Å
O ×4 at 0.1494 0.5809 0.3303; neighbours 1 S at 1.45 Å
O ×4 at 0.2706 0.7235 0.1710; neighbours 1 S at 1.50 Å
O ×4 at 0.1408 0.1841 0.4084; neighbours 1 S at 1.44 Å
Volume 133.3 Å³ per formula unit, formation energy -47 kcal/mol

Ba3Pb2BiO9
Space group P-1 (No. 2), 30 atoms in the conventional cell
Cell: a = 6.042 Å, b = 6.045 Å, c = 13.522 Å, α = 77.32 °, β = 77.30 °, γ = 89.69 °
Ba ×2 at 0.0805 0.5812 0.8370; neighbours 12 O at 2.77–3.34 Å
Ba ×2 at 0.7483 0.2485 0.5007; neighbours 12 O at 2.73–3.34 Å
Ba ×2 at 0.4159 0.9146 0.1650; neighbours 12 O at 2.71–3.37 Å
Bi ×2 at 0.1663 0.1669 0.6668; neighbours 6 O at 2.13 Å
Pb ×1 at 0.5000 0.5000 0.0000; neighbours 6 O at 2.16 Å
Pb ×2 at 0.6662 0.6662 0.6679; neighbours 6 O at 2.14–2.18 Å
Pb ×1 at 0.0000 0.0000 0.0000; neighbours 6 O at 2.15–2.18 Å
O ×2 at 0.3793 0.8843 0.6832; neighbours 1 Bi at 2.13 Å, 1 Pb at 2.17 Å, 4 Ba at 2.77–3.34 Å
O ×2 at 0.0468 0.5512 0.3518; neighbours 1 Bi at 2.13 Å, 1 Pb at 2.17 Å, 4 Ba at 2.73–3.37 Å
O ×2 at 0.7133 0.2126 0.0179; neighbours 2 Pb at 2.15 Å, 4 Ba at 2.71–3.34 Å
O ×2 at 0.8917 0.9474 0.6656; neighbours 1 Bi at 2.14 Å, 1 Pb at 2.18 Å, 4 Ba at 2.84–3.23 Å
O ×2 at 0.5583 0.6125 0.3341; neighbours 1 Bi at 2.13 Å, 1 Pb at 2.18 Å, 4 Ba at 2.85–3.23 Å
O ×2 at 0.2199 0.2796 0.9998; neighbours 2 Pb at 2.15 Å, 4 Ba at 2.81–3.20 Å
O ×2 at 0.2756 0.2225 0.5011; neighbours 1 Bi at 2.14 Å, 1 Pb at 2.18 Å, 4 Ba at 2.86–3.19 Å
O ×2 at 0.9433 0.8875 0.1686; neighbours 1 Bi at 2.13 Å, 1 Pb at 2.18 Å, 4 Ba at 2.85–3.20 Å
O ×2 at 0.6138 0.5531 0.8334; neighbours 2 Pb at 2.14 Å, 4 Ba at 2.83–3.23 Å
Volume 234.8 Å³ per formula unit, formation energy -685 kcal/mol

Mg6CrBO8
Space group Cm (No. 8), 32 atoms in the conventional cell
Cell: a = 5.808 Å, b = 6.090 Å, c = 8.379 Å, β = 90.24 °
Mg ×2 at 0.0133 0.0000 0.5015; neighbours 6 O at 2.11–2.17 Å
Mg ×2 at 0.5075 0.0000 0.5037; neighbours 6 O at 1.93–2.14 Å
Mg ×4 at 0.2624 0.7453 0.7563; neighbours 6 O at 2.05–2.13 Å
Mg ×4 at 0.7563 0.2413 0.2448; neighbours 6 O at 2.10–2.23 Å
Cr ×2 at 0.0807 0.0000 0.9976; neighbours 4 O at 1.93–2.09 Å
B ×2 at 0.5136 0.0000 0.9525; neighbours 3 O at 1.43–1.62 Å
O ×2 at 0.0145 0.0000 0.7585; neighbours 1 Cr at 2.04 Å, 5 Mg at 2.09–2.15 Å
O ×2 at 0.0142 0.0000 0.2421; neighbours 1 Cr at 2.09 Å, 5 Mg at 2.10–2.17 Å
O ×2 at 0.5061 0.0000 0.7587; neighbours 1 B at 1.62 Å, 5 Mg at 2.10–2.14 Å
O ×2 at 0.5023 0.0000 0.2730; neighbours 5 Mg at 1.93–2.14 Å
O ×4 at 0.6449 0.1896 0.9937; neighbours 1 B at 1.43 Å, 1 Cr at 1.93 Å, 2 Mg at 2.13–2.22 Å
O ×4 at 0.2603 0.7471 0.5114; neighbours 6 Mg at 2.05–2.23 Å
Volume 148.2 Å³ per formula unit, formation energy -985 kcal/mol